Relaxed crystal structures (calculated, ±0.05 eV per atom)

### NdCdHg2
Space group Fm-3m (No. 225), 16 atoms in the conventional cell
Cell: a = 7.170 Å
Nd ×4 at 0.0000 0.5000 0.0000; neighbours 8 Hg at 3.10 Å, 6 Cd at 3.59 Å
Cd ×4 at 0.0000 0.0000 0.0000; neighbours 8 Hg at 3.10 Å, 6 Nd at 3.59 Å
Hg ×8 at 0.2500 0.2500 0.7500; neighbours 4 Cd at 3.10 Å, 4 Nd at 3.10 Å
Volume 92.2 Å³ per formula unit, formation energy -2.19 eV per formula unit
Same arrangement of atoms: Li2MgPb, Be2MnRh, CaPrHg2, DyYCu2

### Mg2SiO4
Space group Pbam (No. 55), 14 atoms in the conventional cell
Cell: a = 4.969 Å, b = 8.736 Å, c = 2.795 Å
Mg ×4 at 0.4357 0.3156 0.0000; neighbours 7 O at 2.03–2.45 Å
Si ×2 at 0.5000 0.0000 0.5000; neighbours 6 O at 1.74–1.84 Å
O ×4 at 0.1388 0.3168 0.5000; neighbours 1 Si at 1.74 Å, 4 Mg at 2.03–2.08 Å
O ×4 at 0.2753 0.0504 0.0000; neighbours 2 Si at 1.84 Å, 3 Mg at 2.05–2.45 Å
Volume 60.7 Å³ per formula unit, formation energy -21.50 eV per formula unit

### ZrCo2Zn
Space group Fm-3m (No. 225), 16 atoms in the conventional cell
Cell: a = 6.023 Å
Zr ×4 at 0.5000 0.0000 0.5000; neighbours 8 Co at 2.61 Å, 6 Zn at 3.01 Å, 12 Zr at 4.26 Å
Zn ×4 at 0.0000 0.0000 0.5000; neighbours 8 Co at 2.61 Å, 6 Zr at 3.01 Å
Co ×8 at 0.2500 0.2500 0.2500; neighbours 4 Zn at 2.61 Å, 4 Zr at 2.61 Å, 6 Co at 3.01 Å
Volume 54.6 Å³ per formula unit, formation energy -1.29 eV per formula unit
Same arrangement of atoms: DyPd2Pb, LuTaOs2, TbTmIr2, TbPd2Sn

### TbOsGa3
Space group Pm-3m (No. 221), 15 atoms in the conventional cell
Cell: a = 6.375 Å
Tb ×3 at 0.0000 0.5000 0.5000; neighbours 10 Ga at 2.93–3.19 Å, 4 Os at 3.19 Å, 8 Tb at 4.51 Å
Ga ×1 at 0.5000 0.5000 0.5000; neighbours 6 Tb at 3.19 Å
Ga ×8 at 0.2108 0.2108 0.2108; neighbours 3 Os at 2.65 Å, 3 Ga at 2.69 Å, 3 Tb at 2.93 Å
Os ×3 at 0.5000 0.0000 0.0000; neighbours 8 Ga at 2.65 Å, 4 Tb at 3.19 Å
Volume 86.3 Å³ per formula unit, formation energy -2.81 eV per formula unit
Same arrangement of atoms: ErRuGa3, TmOsGa3, HoOsGa3, YRuGa3

### Rb2CeBr5
Space group Pnma (No. 62), 32 atoms in the conventional cell
Cell: a = 13.488 Å, b = 9.325 Å, c = 8.492 Å
Rb ×8 at 0.1710 0.5072 0.9370; neighbours 9 Br at 3.37–4.01 Å
Ce ×4 at 0.4939 0.2500 0.9241; neighbours 7 Br at 2.92–3.03 Å
Br ×4 at 0.3160 0.2500 0.1207; neighbours 1 Ce at 2.92 Å, 4 Rb at 3.47–3.52 Å
Br ×8 at 0.4271 0.5453 0.8292; neighbours 2 Ce at 3.01–3.03 Å, 3 Rb at 3.59–4.01 Å
Br ×4 at 0.4924 0.2500 0.5759; neighbours 1 Ce at 2.96 Å, 4 Rb at 3.37–3.40 Å
Br ×4 at 0.2056 0.2500 0.6572; neighbours 1 Ce at 2.94 Å, 4 Rb at 3.38–3.41 Å
Volume 267.1 Å³ per formula unit, formation energy -17.42 eV per formula unit

### PtIn3
Space group P-3m1 (No. 164), 4 atoms in the conventional cell
Cell: a = 4.451 Å, c = 5.305 Å
In ×2 at 0.6667 0.3333 0.6810; neighbours 3 Pt at 2.74 Å, 6 In at 3.08–3.21 Å
In ×1 at 0.0000 0.0000 0.0000; neighbours 2 Pt at 2.65 Å, 6 In at 3.08 Å
Pt ×1 at 0.0000 0.0000 0.5000; neighbours 8 In at 2.65–2.74 Å
Volume 91.0 Å³ per formula unit, formation energy -1.32 eV per formula unit

### Pb2FeAs2O9
Space group P2_1/m (No. 11), 28 atoms in the conventional cell
Cell: a = 7.996 Å, b = 5.781 Å, c = 8.857 Å, β = 113.19 °
Fe ×2 at 0.5000 0.5000 0.5000; neighbours 6 O at 1.81–2.06 Å
As ×2 at 0.4786 0.2500 0.1687; neighbours 4 O at 1.65–1.72 Å
As ×2 at 0.0675 0.2500 0.3222; neighbours 4 O at 1.66–1.72 Å
Pb ×2 at 0.1850 0.2500 0.7398; neighbours 6 O at 2.41–2.97 Å
Pb ×2 at 0.7970 0.2500 0.9035; neighbours 10 O at 2.46–3.00 Å
O ×2 at 0.2605 0.2500 0.0394; neighbours 1 As at 1.67 Å, 3 Pb at 2.48–3.00 Å
O ×2 at 0.9621 0.2500 0.4501; neighbours 1 As at 1.66 Å, 1 Pb at 2.48 Å
O ×2 at 0.2995 0.2500 0.4297; neighbours 1 As at 1.72 Å, 2 Fe at 2.06 Å
O ×2 at 0.6467 0.2500 0.5646; neighbours 2 Fe at 1.81 Å, 1 Pb at 2.76 Å
O ×2 at 0.6304 0.2500 0.0854; neighbours 1 As at 1.65 Å, 1 Pb at 2.46 Å
O ×4 at 0.0125 0.4859 0.1992; neighbours 1 As at 1.69 Å, 3 Pb at 2.41–2.85 Å
O ×4 at 0.4940 0.9944 0.7136; neighbours 1 As at 1.72 Å, 1 Fe at 1.91 Å, 2 Pb at 2.77–2.97 Å
Volume 188.2 Å³ per formula unit, formation energy -19.80 eV per formula unit

### Na7MgCu3O8
Space group P1 (No. 1), 19 atoms in the conventional cell
Cell: a = 5.772 Å, b = 6.074 Å, c = 7.790 Å, α = 111.24 °, β = 107.93 °, γ = 92.58 °
Na ×1 at 0.2729 0.4835 0.3537; neighbours 6 O at 2.27–2.87 Å
Na ×1 at 0.7075 0.1854 0.7609; neighbours 5 O at 2.20–2.58 Å
Na ×1 at 0.7737 0.6192 0.0550; neighbours 5 O at 2.23–2.66 Å
Na ×1 at 0.8635 0.8905 0.4562; neighbours 5 O at 2.26–2.67 Å
Na ×1 at 0.2589 0.3576 0.9296; neighbours 5 O at 2.27–2.67 Å
Na ×1 at 0.3799 0.8151 0.2193; neighbours 5 O at 2.20–2.79 Å
Na ×1 at 0.6989 0.6084 0.6327; neighbours 6 O at 2.30–2.69 Å
Mg ×1 at 0.3080 0.1491 0.5066; neighbours 4 O at 1.96–2.01 Å
Cu ×1 at 0.7500 0.2663 0.2621; neighbours 4 O at 1.91–2.13 Å
Cu ×1 at 0.0074 0.0007 0.0182; neighbours 4 O at 1.81–1.86 Å
Cu ×1 at 0.2332 0.7480 0.7478; neighbours 4 O at 1.95–2.03 Å
O ×1 at 0.5923 0.5331 0.2523; neighbours 1 Cu at 1.91 Å, 6 Na at 2.20–2.69 Å
O ×1 at 0.6001 0.1801 0.4248; neighbours 1 Cu at 1.93 Å, 1 Mg at 2.00 Å, 5 Na at 2.24–2.77 Å
O ×1 at 0.9197 0.2951 0.0838; neighbours 2 Cu at 1.81–1.98 Å, 4 Na at 2.23–2.67 Å
O ×1 at 0.0044 0.0220 0.2620; neighbours 2 Cu at 1.86–2.13 Å, 1 Mg at 2.01 Å, 4 Na at 2.27–2.87 Å
O ×1 at 0.0182 0.9878 0.7841; neighbours 2 Cu at 1.82–1.95 Å, 4 Na at 2.20–2.53 Å
O ×1 at 0.0754 0.6938 0.9316; neighbours 2 Cu at 1.84–2.03 Å, 4 Na at 2.22–2.51 Å
O ×1 at 0.3451 0.8731 0.5826; neighbours 1 Cu at 1.96 Å, 1 Mg at 1.97 Å, 5 Na at 2.31–2.79 Å
O ×1 at 0.3934 0.4683 0.7190; neighbours 1 Cu at 1.95 Å, 1 Mg at 1.96 Å, 5 Na at 2.30–2.75 Å
Volume 238.4 Å³ per formula unit, formation energy -26.47 eV per formula unit